Solid-state reactions, energies at 0 K (calculated)

2 K2Se + ZrF4 ⟶ 4 KF + ZrSe2   −0.54 ± 0.3 eV
Al2Se3 + 2 ScI3 ⟶ 2 AlI3 + Sc2Se3   −0.47 ± 0.4 eV